IrGTe in P2_13 (No. 198): G = As, Sb and Bi (computed, machine-learned potential, ±0.03 eV/atom)

- IrAsTe: a 6.150 Å, volume per formula unit 58.1 Å³, formation energy −0.515 eV/atom
- IrSbTe: a 6.386 Å, volume per formula unit 65.1 Å³, formation energy −0.496 eV/atom
- IrBiTe: a 6.495 Å, volume per formula unit 68.5 Å³, formation energy −0.276 eV/atom

* * *

Median bond lengths in relaxed crystals

| bond | neighbours | average length, median (Å) | average length, middle 80% (Å) | crystals | example |
| --- | --- | --- | --- | --- | --- |
| Ir–Te | 6 | 2.66 | 2.64–2.67 | 11 | Ir3Te8 |

* * *

Crystal structures of TiIr2Al (±3 kJ/mol)

a) I4/mmm, 56.4 Å³ per formula unit, relative energy 0.0 kJ/mol
   Ti: 8 Ir at 2.65 Å, 6 Al at 2.90–3.36 Å
   Al: 8 Ir at 2.65 Å, 6 Ti at 2.90–3.36 Å
   Ir: 4 Al at 2.65 Å, 4 Ti at 2.65 Å, 6 Ir at 2.90–3.36 Å

b) Cm, 57.4 Å³ per formula unit, relative energy 71.5 kJ/mol
   Ti: 7 Ir at 2.60–2.67 Å, 4 Al at 2.89–3.11 Å, 2 Ti at 2.94 Å
   Al: 7 Ir at 2.57–2.65 Å, 4 Ti at 2.89–3.11 Å, 2 Al at 2.94 Å
   Ir: 3 Ti at 2.60 Å, 4 Al at 2.63–2.65 Å, 6 Ir at 2.94–3.12 Å
   Ir: 3 Al at 2.57–2.63 Å, 4 Ti at 2.61–2.67 Å, 6 Ir at 2.94–3.12 Å

* * *

Crystal structures of IrTl3 (±0.6 kcal/mol)

1) Pm-3n, 83.9 Å³ per formula unit, relative energy 0.0 kcal/mol
   Tl: 10 Tl at 2.76–3.38 Å, 4 Ir at 3.08 Å
   Ir: 12 Tl at 3.08 Å
2) Fm-3m, 87.3 Å³ per formula unit, relative energy 6.6 kcal/mol
   Tl: 10 Tl at 3.05–3.52 Å, 4 Ir at 3.05 Å
   Tl: 8 Tl at 3.05 Å, 6 Ir at 3.52 Å
   Ir: 14 Tl at 3.05–3.52 Å

* * *

Relaxed crystal structure (±6 kJ/mol per atom)

UIr2Si2
Space group I4/mmm (No. 139), 10 atoms in the conventional cell
Cell: a = 4.016 Å, c = 10.017 Å
U ×2 at 0.5000 0.5000 0.5000
Si ×4 at 0.5000 0.5000 0.1183
Ir ×4 at 0.5000 0.0000 0.2500
Volume 80.8 Å³ per formula unit, formation energy -428 kJ/mol
Same arrangement of atoms: GdRu2P2, CeCo2Ge2, DyRh2Si2, DyNi2Ge2

* * *

Crystal structures of UIr2Si2 (±7 meV/atom)

a) P4/nmm, 81.9 Å³ per formula unit, relative energy 0 meV/atom; a = 4.084 Å, c = 9.814 Å; origin choice 2
   U (0.750, 0.750, 0.254): 9 Ir at 3.11–3.66 Å, 9 Si at 3.12–3.80 Å, 4 U at 4.08 Å
   Si (0.750, 0.750, 0.867): 5 Ir at 2.35–2.42 Å, 5 U at 3.12–3.80 Å
   Si (0.250, 0.750, 0.500): 4 Ir at 2.40 Å, 4 U at 3.16 Å
   Ir (0.250, 0.250, 0.372): 5 Si at 2.35–2.40 Å, 5 U at 3.11–3.66 Å
   Ir (0.250, 0.750, 0.000): 4 Si at 2.42 Å, 4 Ir at 2.89 Å, 4 U at 3.22 Å

b) I4/mmm, 80.8 Å³ per formula unit, relative energy 0 meV/atom; a = 4.016 Å, c = 10.017 Å
   U (0.500, 0.500, 0.500): 10 Si at 3.08–3.82 Å, 8 Ir at 3.21 Å, 4 U at 4.02 Å
   Si (0.500, 0.500, 0.118): 1 Si at 2.37 Å, 4 Ir at 2.40 Å, 5 U at 3.08–3.82 Å
   Ir (0.500, 0.000, 0.250): 4 Si at 2.40 Å, 4 Ir at 2.84 Å, 4 U at 3.21 Å

* * *

Relaxed crystal structure (±1.2 kcal/mol per atom)

### V4Ir
Space group Fmmm (No. 69), 20 atoms in the conventional cell
Cell: a = 3.059 Å, b = 4.350 Å, c = 20.569 Å
V ×8 at 0.5000 0.0000 0.8993; neighbours 10 V at 2.54–3.06 Å, 4 Ir at 2.58–3.00 Å
V ×8 at 0.0000 0.0000 0.8005; neighbours 14 V at 2.54–3.06 Å
Ir ×4 at 0.0000 0.0000 0.0000; neighbours 8 V at 2.58–3.00 Å, 6 Ir at 2.66–3.06 Å
Volume 68.4 Å³ per formula unit, formation energy -18 kcal/mol

* * *

Relaxed crystal structure (±0.05 eV per atom)

### VIr3
Space group Pm-3m (No. 221), 4 atoms in the conventional cell
Cell: a = 3.798 Å
V ×1 at 0.0000 0.0000 0.0000
Ir ×3 at 0.5000 0.5000 0.0000
Volume 54.8 Å³ per formula unit, formation energy -1.97 eV per formula unit

* * *

Crystal structures of WIr (±7 meV/atom)

1) P-6m2, 29.6 Å³ per formula unit, relative energy 140 meV/atom; a = 2.771 Å, c = 4.447 Å
   Ir (0.000, 0.000, 0.500): 6 W at 2.74 Å, 6 Ir at 2.77 Å
   W (0.667, 0.333, 0.000): 6 Ir at 2.74 Å, 6 W at 2.77 Å
2) Pmma, 29.5 Å³ per formula unit, relative energy 0 meV/atom; a = 4.434 Å, b = 2.760 Å, c = 4.813 Å
   Ir (0.750, 0.500, 0.824): 8 W at 2.71–2.79 Å, 4 Ir at 2.76–2.79 Å
   W (0.750, 0.000, 0.327): 8 Ir at 2.71–2.79 Å, 10 W at 2.76–3.91 Å

* * *

Crystal structures of Y5Ir3 (±1.2 kcal/mol)

1) P4/ncc, 185.9 Å³ per formula unit, relative energy 0.0 kcal/mol; a = 10.851 Å, c = 6.315 Å; origin choice 2
   Y (0.338, 0.041, 0.879): 5 Ir at 2.87–3.12 Å, 10 Y at 3.39–4.08 Å
   Y (0.250, 0.750, 0.000): 4 Ir at 2.84 Å, 10 Y at 3.16–4.08 Å
   Ir (0.404, 0.596, 0.750): 8 Y at 2.84–3.12 Å
   Ir (0.250, 0.250, 0.624): 8 Y at 2.90–2.94 Å, 2 Ir at 3.16 Å
2) P6_3/mcm, 183.5 Å³ per formula unit, relative energy 8.5 kcal/mol; a = 8.272 Å, c = 6.194 Å
   Y (0.667, 0.333, 0.500): 6 Ir at 2.98 Å, 8 Y at 3.10–3.48 Å
   Y (0.742, 0.742, 0.250): 5 Ir at 2.86–3.29 Å, 10 Y at 3.48–3.76 Å
   Ir (0.392, 0.392, 0.250): 9 Y at 2.86–3.29 Å